Mixtures of solids and their lowest-energy products at 0 K (calculated)

XeF4 + TlF3: no products of lower energy found

ZrSe2 + Rh: no products of lower energy found

GeF4 + ZnF2: no products of lower energy found

Sb2O3 + Re: no products of lower energy found

7 Ag2Te + 14 Cs2Te → 5 Ag + 5 Cs5Te3 + 3 CsAg3Te2
Formation energies (kJ/mol): Ag2Te -32.9; Cs2Te -354.6; Ag 0.0; Cs5Te3 -930.2; CsAg3Te2 -290.2.
ΔE = 5×(0.0) + 5×(-930.2) + 3×(-290.2) − 7×(-32.9) − 14×(-354.6) ≈ -327 ± 150 kJ/mol

Cr2Te3 + NiTe: no products of lower energy found

Ga2O3 + 6 Li → 2 Ga + 3 Li2O
Formation energies (kJ/mol): Ga2O3 -1099; Li 0; Ga 0; Li2O -601.
ΔE = 2×(0) + 3×(-601) − 1×(-1099) − 6×(0) = -704 ± 20 kJ/mol

8 TiCl4 + 8 Zr → Ti + Ti7Cl16 + 8 ZrCl2
Formation energies (kJ/mol): TiCl4 -828; Zr 0; Ti 0; Ti7Cl16 -4041; ZrCl2 -557.
ΔE = 1×(0) + 1×(-4041) + 8×(-557) − 8×(-828) − 8×(0) = -1873 ± 80 kJ/mol

---

XeF6 + 2 TbF3 → 2 TbF4 + XeF4   -1.00 ± 0.11 eV
Rh2S3 + 2 Tb → 2 Rh + Tb2S3   -9.07 ± 0.2 eV
ZnS + US3: no products of lower energy found
ZrBr4 + LiBr: no products of lower energy found
FeBr3 + AcBr3: no products of lower energy found
CsBr + TaBr5: no products of lower energy found

---

Solid-state reactions, energies at 0 K

XeF4 + 2 SbF5 → XeSb2F14   −0.46 ± 0.12 eV
7 Lu2S3 + Cs2S → 2 CsLu7S11   −2.81 ± 0.9 eV

---

Mixtures of solids and their lowest-energy products at 0 K

XeF6 + W = Xe + WF6   -1459 ± 15 kJ/mol
TbI3 + HoI3: no products of lower energy found
Tl2S + Ir2S3: no products of lower energy found

---

5 XeF6 + 6 Nb -> 5 Xe + 6 NbF5   -2223 ± 18 kcal/mol
TiO2 + Tc2O7: no products of lower energy found
HgSe + ThSe2: no products of lower energy found
ReO2 + Th -> Re + ThO2   -188 ± 1.8 kcal/mol
HoF3 + Au: no products of lower energy found
GeI4 + Tc: no products of lower energy found

---

3 XeF2 + 2 Co ⟶ 3 Xe + 2 CoF3   −268 ± 5 kcal/mol
PdCl2 + TiCl4: no products of lower energy found
3 ZnF2 + 2 Nd ⟶ 3 Zn + 2 NdF3   −258 ± 5 kcal/mol
CaCl2 + SbCl3: no products of lower energy found
CdF2 + LuF3: no products of lower energy found
5 Bi2Te3 + 15 Tb2Te3 ⟶ 2 Bi + 2 Bi4Te3 + 6 Tb5Te9   −35 ± 40 kcal/mol
LiF + Hf: no products of lower energy found
OsS2 + 2 Pd ⟶ Os + 2 PdS   −7 ± 4 kcal/mol

---

Median bond lengths in relaxed crystals

- Xe–F: neighbours 2, average length, median 2.01 Å, average length, middle 80% 2.00–2.02 Å, crystals 44, example SrXe3P2F18
- Xe–F: neighbours 4, average length, median 1.94 Å, average length, middle 80% 1.88–1.98 Å, crystals 6, example XeSb2F15
- Xe–F: neighbours 5, average length, median 1.83 Å, average length, middle 80% 1.82–1.84 Å, crystals 24, example XeSb2F16
- Xe–F: neighbours 6, average length, median 1.95 Å, average length, middle 80% 1.95–1.95 Å, crystals 4, example XeF6

---

Solid-state reactions, energies at 0 K

XeF6 + GeF4 ⟶ XeGeF10   -12 ± 2 kcal/mol
4 Sb2O3 + Rb2O ⟶ Rb2Sb8O13   -69 ± 9 kcal/mol
2 CrO3 + Tl2O ⟶ Tl2Cr2O7   -57 ± 4 kcal/mol
2 Dy2Se3 + MnSe ⟶ Dy4MnSe7   4 ± 8 kcal/mol
Ag2O + 3 Ta2O5 ⟶ 2 AgTa3O8   -21 ± 9 kcal/mol
3 MgO + ZnO ⟶ Mg3ZnO4   5 ± 3 kcal/mol
GeF4 + 2 BrF3 ⟶ GeBr2F10   -10 ± 2 kcal/mol
3 P2O5 + Lu2O3 ⟶ 2 LuP3O9   -160 ± 10 kcal/mol
7 NiO + MnO ⟶ Ni7MnO8   2 ± 6 kcal/mol
Sb2O3 + 4 SO3 ⟶ Sb2S4O15   -79 ± 11 kcal/mol

---

Mixtures of solids and their lowest-energy products at 0 K

XeF4 + CrF3: no products of lower energy found
PdF2 + BF3: no products of lower energy found
SmI3 + ScI3: no products of lower energy found

---

XeF6 + SiF4: no products of lower energy found
3 PdF4 + 2 Mo → 3 Pd + 2 MoF6   -16.67 ± 0.3 eV
4 P2O5 + 40 Li → 8 Li2O + 5 Li3P + 3 Li3PO4   -67.73 ± 0.8 eV
SmBr3 + Ir: no products of lower energy found
SbF3 + TaF5: no products of lower energy found
2 TiSe2 + Pb → PbSe + Ti2Se3   -0.31 ± 0.3 eV
AgBr + SnBr2: no products of lower energy found
ScCl3 + Fe: no products of lower energy found